Crystal structures (calculated, machine-learned potential, ±0.03 eV/atom)

Fe5O3F7
Space group P1 (No. 1), 30 atoms in the conventional cell
Cell: a = 4.662 Å, b = 4.667 Å, c = 15.483 Å, α = 89.36 °, β = 89.74 °, γ = 89.99 °
Fe ×1; neighbours 2 O at 1.96–1.99 Å, 4 F at 2.05–2.23 Å
Fe ×1; neighbours 2 O at 1.86 Å, 4 F at 1.99–2.15 Å
Fe ×1; neighbours 1 O at 1.92 Å, 5 F at 2.07–2.12 Å
Fe ×1; neighbours 2 O at 1.85–1.90 Å, 4 F at 1.99–2.09 Å
Fe ×1; neighbours 2 O at 1.83–1.90 Å, 4 F at 2.00–2.19 Å
Fe ×1; neighbours 2 O at 1.85–1.90 Å, 4 F at 1.98–2.09 Å
Fe ×1; neighbours 2 O at 1.96–1.99 Å, 4 F at 2.05–2.21 Å
Fe ×1; neighbours 2 O at 1.85–1.96 Å, 4 F at 2.00–2.08 Å
Fe ×1; neighbours 2 O at 1.86–1.89 Å, 4 F at 1.99–2.11 Å
Fe ×1; neighbours 1 O at 1.93 Å, 5 F at 2.05–2.12 Å
O ×1; neighbours 3 Fe at 1.89–1.90 Å
O ×1; neighbours 3 Fe at 1.83–1.96 Å
O ×1; neighbours 3 Fe at 1.87–1.96 Å
O ×1; neighbours 3 Fe at 1.85–1.99 Å
O ×1; neighbours 3 Fe at 1.85–1.96 Å
O ×1; neighbours 3 Fe at 1.85–1.99 Å
F ×1; neighbours 3 Fe at 1.99–2.21 Å
F ×1; neighbours 3 Fe at 2.00–2.12 Å
F ×1; neighbours 3 Fe at 1.99–2.08 Å
F ×1; neighbours 3 Fe at 1.98–2.08 Å
F ×1; neighbours 3 Fe at 2.01–2.21 Å
F ×1; neighbours 3 Fe at 2.01–2.12 Å
F ×1; neighbours 3 Fe at 2.02–2.08 Å
F ×1; neighbours 3 Fe at 2.06–2.15 Å
F ×1; neighbours 3 Fe at 1.99–2.20 Å
F ×1; neighbours 3 Fe at 2.00–2.12 Å
F ×1; neighbours 3 Fe at 2.01–2.09 Å
F ×1; neighbours 3 Fe at 2.01–2.11 Å
F ×1; neighbours 3 Fe at 2.05–2.23 Å
F ×1; neighbours 3 Fe at 2.05–2.19 Å
Volume 168.4 Å³ per formula unit, formation energy -2.214 eV/atom

Fe4O7F
Space group Cm (No. 8), 24 atoms in the conventional cell
Cell: a = 6.574 Å, b = 6.379 Å, c = 5.707 Å, β = 90.42 °
Fe ×2; neighbours 5 O at 1.91–1.99 Å, 1 F at 2.01 Å
Fe ×2; neighbours 5 O at 1.81–1.98 Å, 1 F at 2.00 Å
Fe ×2; neighbours 6 O at 1.87–2.02 Å
Fe ×2; neighbours 5 O at 1.87–1.94 Å, 1 F at 2.14 Å
O ×2; neighbours 3 Fe at 1.81–2.02 Å
O ×2; neighbours 3 Fe at 1.82–1.94 Å
O ×4; neighbours 3 Fe at 1.87–1.99 Å
O ×4; neighbours 3 Fe at 1.87–1.98 Å
O ×2; neighbours 3 Fe at 1.83–2.02 Å
F ×2; neighbours 3 Fe at 2.00–2.14 Å
Volume 119.7 Å³ per formula unit, formation energy -1.446 eV/atom

Fe6O7F5
Space group P1 (No. 1), 18 atoms in the conventional cell
Cell: a = 4.584 Å, b = 5.452 Å, c = 7.593 Å, α = 94.13 °, β = 90.20 °, γ = 90.65 °
Fe ×1; neighbours 3 O at 1.86–1.95 Å, 3 F at 1.96–2.06 Å
Fe ×1; neighbours 4 O at 1.88–1.92 Å, 2 F at 2.07 Å
Fe ×1; neighbours 4 O at 1.87–1.99 Å, 2 F at 2.10–2.12 Å
Fe ×1; neighbours 3 O at 1.83–1.98 Å, 3 F at 1.97–2.03 Å
Fe ×1; neighbours 3 O at 1.85–1.89 Å, 3 F at 2.04–2.16 Å
Fe ×1; neighbours 2 F at 1.96–2.00 Å, 4 O at 1.98–2.02 Å
O ×1; neighbours 3 Fe at 1.86–1.94 Å
O ×1; neighbours 3 Fe at 1.89–2.01 Å
O ×1; neighbours 3 Fe at 1.88–2.02 Å
O ×1; neighbours 3 Fe at 1.85–1.95 Å
O ×1; neighbours 3 Fe at 1.83–1.99 Å
O ×1; neighbours 3 Fe at 1.89–2.02 Å
O ×1; neighbours 3 Fe at 1.90–1.98 Å
F ×1; neighbours 3 Fe at 2.00–2.02 Å
F ×1; neighbours 3 Fe at 2.03–2.07 Å
F ×1; neighbours 3 Fe at 2.04–2.10 Å
F ×1; neighbours 3 Fe at 1.96–2.12 Å
F ×1; neighbours 3 Fe at 1.96–2.16 Å
Volume 189.3 Å³ per formula unit, formation energy -1.914 eV/atom

FeOF
Space group Pm (No. 6), 36 atoms in the conventional cell
Cell: a = 9.253 Å, b = 3.033 Å, c = 13.801 Å, β = 90.00 °
Fe ×1; neighbours 3 O at 1.88 Å, 3 F at 2.07–2.12 Å
Fe ×1; neighbours 4 O at 1.90–1.96 Å, 2 F at 2.14 Å
Fe ×1; neighbours 3 O at 1.87–1.89 Å, 3 F at 2.08–2.11 Å
Fe ×1; neighbours 3 O at 1.88–1.90 Å, 3 F at 2.09–2.13 Å
Fe ×1; neighbours 3 O at 1.89 Å, 3 F at 2.06–2.10 Å
Fe ×1; neighbours 3 O at 1.89 Å, 3 F at 2.05–2.10 Å
Fe ×1; neighbours 3 O at 1.88 Å, 3 F at 2.06–2.14 Å
Fe ×1; neighbours 3 O at 1.88 Å, 3 F at 2.10 Å
Fe ×1; neighbours 2 O at 1.88 Å, 4 F at 1.98–2.09 Å
Fe ×1; neighbours 3 O at 1.89 Å, 3 F at 2.07–2.12 Å
Fe ×1; neighbours 3 O at 1.88–1.90 Å, 3 F at 2.07–2.14 Å
Fe ×1; neighbours 3 O at 1.89–1.93 Å, 3 F at 2.01–2.10 Å
O ×1; neighbours 3 Fe at 1.87–1.90 Å
O ×1; neighbours 3 Fe at 1.89 Å
O ×1; neighbours 3 Fe at 1.88 Å
O ×1; neighbours 3 Fe at 1.88–1.93 Å
O ×1; neighbours 3 Fe at 1.88 Å
O ×1; neighbours 3 Fe at 1.88 Å
O ×1; neighbours 3 Fe at 1.89 Å
O ×1; neighbours 3 Fe at 1.88 Å
O ×1; neighbours 3 Fe at 1.89 Å
O ×1; neighbours 3 Fe at 1.88–1.93 Å
O ×1; neighbours 3 Fe at 1.89 Å
O ×1; neighbours 3 Fe at 1.88–1.96 Å
F ×1; neighbours 3 Fe at 2.05–2.11 Å
F ×1; neighbours 3 Fe at 2.06–2.13 Å
F ×1; neighbours 3 Fe at 2.08–2.10 Å
F ×1; neighbours 3 Fe at 2.09 Å
F ×1; neighbours 3 Fe at 2.07–2.10 Å
F ×1; neighbours 3 Fe at 2.01–2.14 Å
F ×1; neighbours 3 Fe at 2.09–2.11 Å
F ×1; neighbours 3 Fe at 2.06–2.12 Å
F ×1; neighbours 3 Fe at 1.98–2.14 Å
F ×1; neighbours 3 Fe at 2.07–2.10 Å
F ×1; neighbours 3 Fe at 2.07–2.12 Å
F ×1; neighbours 3 Fe at 2.01–2.14 Å
Volume 32.3 Å³ per formula unit, formation energy -2.098 eV/atom

Fe4O3F5
Space group Imm2 (No. 44), 24 atoms in the conventional cell
Cell: a = 6.069 Å, b = 6.834 Å, c = 6.374 Å
Fe ×4; neighbours 3 O at 1.90–1.96 Å, 3 F at 2.05–2.15 Å
Fe ×2; neighbours 1 O at 1.89 Å, 5 F at 2.00–2.09 Å
Fe ×2; neighbours 2 O at 1.87–1.92 Å, 4 F at 2.01 Å
O ×2; neighbours 3 Fe at 1.89 Å
O ×2; neighbours 3 Fe at 1.91 Å
O ×2; neighbours 3 Fe at 1.87–1.96 Å
F ×8; neighbours 3 Fe at 2.01–2.09 Å
F ×2; neighbours 3 Fe at 2.00–2.15 Å
Volume 132.2 Å³ per formula unit, formation energy -2.155 eV/atom

Fe3O4F2
Space group C2 (No. 5), 36 atoms in the conventional cell
Cell: a = 6.427 Å, b = 6.390 Å, c = 9.003 Å, β = 90.67 °
Fe ×4; neighbours 4 O at 1.90–1.98 Å, 2 F at 2.04–2.08 Å
Fe ×2; neighbours 4 O at 1.89–1.92 Å, 2 F at 2.09 Å
Fe ×2; neighbours 4 O at 1.84–1.90 Å, 2 F at 2.07 Å
Fe ×4; neighbours 4 O at 1.87–1.98 Å, 2 F at 2.02–2.08 Å
O ×2; neighbours 3 Fe at 1.90–1.92 Å
O ×4; neighbours 3 Fe at 1.87–1.90 Å
O ×4; neighbours 3 Fe at 1.84–1.98 Å
O ×4; neighbours 3 Fe at 1.91–1.95 Å
O ×2; neighbours 3 Fe at 1.85–1.98 Å
F ×4; neighbours 3 Fe at 2.04–2.08 Å
F ×4; neighbours 3 Fe at 2.02–2.09 Å
Volume 92.4 Å³ per formula unit, formation energy -1.787 eV/atom

Fe6O7F5
Space group P1 (No. 1), 18 atoms in the conventional cell
Cell: a = 4.558 Å, b = 5.521 Å, c = 7.544 Å, α = 86.12 °, β = 89.79 °, γ = 88.35 °
Fe ×1; neighbours 3 O at 1.87–1.89 Å, 3 F at 2.01–2.15 Å
Fe ×1; neighbours 4 O at 1.84–1.91 Å, 2 F at 2.05–2.09 Å
Fe ×1; neighbours 3 O at 1.86–2.01 Å, 3 F at 1.97–2.07 Å
Fe ×1; neighbours 4 O at 1.90–1.99 Å, 2 F at 2.06–2.13 Å
Fe ×1; neighbours 4 O at 1.88–2.07 Å, 2 F at 2.08–2.14 Å
Fe ×1; neighbours 3 O at 1.86–1.99 Å, 3 F at 1.95–2.05 Å
O ×1; neighbours 3 Fe at 1.86–1.95 Å
O ×1; neighbours 3 Fe at 1.86–1.90 Å
O ×1; neighbours 3 Fe at 1.90–1.96 Å
O ×1; neighbours 3 Fe at 1.89–1.91 Å
O ×1; neighbours 3 Fe at 1.87–1.97 Å
O ×1; neighbours 3 Fe at 1.84–2.07 Å
O ×1; neighbours 3 Fe at 1.84–1.99 Å
F ×1; neighbours 3 Fe at 1.97–2.09 Å
F ×1; neighbours 3 Fe at 1.97–2.15 Å
F ×1; neighbours 3 Fe at 1.95–2.12 Å
F ×1; neighbours 3 Fe at 2.05–2.08 Å
F ×1; neighbours 3 Fe at 2.01–2.14 Å
Volume 189.3 Å³ per formula unit, formation energy -1.926 eV/atom

Fe6O11F
Space group Amm2 (No. 38), 36 atoms in the conventional cell
Cell: a = 8.664 Å, b = 6.276 Å, c = 6.471 Å
Fe ×4; neighbours 5 O at 1.88–1.91 Å, 1 F at 2.07 Å
Fe ×2; neighbours 6 O at 1.82–1.94 Å
Fe ×4; neighbours 6 O at 1.85–2.01 Å
Fe ×2; neighbours 5 O at 1.92–1.96 Å, 1 F at 2.06 Å
O ×4; neighbours 3 Fe at 1.82–1.99 Å
O ×2; neighbours 3 Fe at 1.88–1.92 Å
O ×8; neighbours 3 Fe at 1.85–1.96 Å
O ×4; neighbours 3 Fe at 1.87–1.94 Å
O ×4; neighbours 3 Fe at 1.86–2.01 Å
F ×2; neighbours 3 Fe at 2.06 Å
Volume 175.9 Å³ per formula unit, formation energy -1.391 eV/atom


Crystal structures (±3 kJ/mol per atom)

### Fe3O4F2
Space group Cmmm (No. 65), 36 atoms in the conventional cell
Cell: a = 6.523 Å, b = 19.682 Å, c = 2.924 Å
Fe ×4 at 0.5000 0.6577 0.0000; neighbours 4 O at 1.91–2.04 Å, 2 F at 2.02 Å
Fe ×4 at 0.0000 0.6610 0.5000; neighbours 5 O at 1.91–1.96 Å, 1 F at 2.18 Å
Fe ×2 at 0.0000 0.5000 0.0000; neighbours 4 O at 1.90 Å, 2 F at 1.99 Å
Fe ×2 at 0.5000 0.5000 0.5000; neighbours 2 O at 1.88 Å, 4 F at 1.94 Å
O ×8 at 0.8119 0.6658 0.0000; neighbours 3 Fe at 1.91–2.04 Å
O ×4 at 0.0000 0.5614 0.5000; neighbours 3 Fe at 1.90–1.96 Å
O ×4 at 0.5000 0.5956 0.5000; neighbours 3 Fe at 1.88–1.91 Å
F ×4 at 0.6952 0.5000 0.0000; neighbours 3 Fe at 1.94–1.99 Å
F ×4 at 0.0000 0.2284 0.5000; neighbours 3 Fe at 2.02–2.18 Å
Volume 93.8 Å³ per formula unit, formation energy -1529 kJ/mol

### Fe5O7F3
Space group C2 (No. 5), 60 atoms in the conventional cell
Cell: a = 6.546 Å, b = 6.388 Å, c = 14.742 Å, β = 90.19 °
Fe ×4 at 0.9673 0.0118 0.7078; neighbours 4 O at 1.89–1.98 Å, 2 F at 2.07–2.11 Å
Fe ×4 at 0.0263 0.0029 0.9021; neighbours 5 O at 1.85–1.89 Å, 1 F at 2.11 Å
Fe ×2 at 0.5000 0.5150 0.5000; neighbours 4 O at 1.89–1.96 Å, 2 F at 2.09 Å
Fe ×4 at 0.4955 0.0061 0.8009; neighbours 4 O at 1.88–1.97 Å, 2 F at 1.98–2.02 Å
Fe ×2 at 0.5000 0.0026 0.0000; neighbours 4 O at 1.87–2.00 Å, 2 F at 1.97 Å
Fe ×4 at 0.4893 0.9784 0.4053; neighbours 4 O at 1.87–1.95 Å, 2 F at 2.03–2.15 Å
O ×4 at 0.5015 0.6987 0.8101; neighbours 3 Fe at 1.85–1.97 Å
O ×2 at 0.5000 0.6909 0.0000; neighbours 3 Fe at 1.89–1.99 Å
O ×4 at 0.5065 0.6867 0.3953; neighbours 3 Fe at 1.87–1.90 Å
O ×4 at 0.3146 0.0041 0.9028; neighbours 3 Fe at 1.87–1.92 Å
O ×4 at 0.3204 0.9994 0.2967; neighbours 3 Fe at 1.88–1.95 Å
O ×4 at 0.2986 0.9927 0.5019; neighbours 3 Fe at 1.90–1.96 Å
O ×4 at 0.5017 0.3109 0.8088; neighbours 3 Fe at 1.85–1.98 Å
O ×2 at 0.5000 0.3151 0.0000; neighbours 3 Fe at 1.89–2.00 Å
F ×4 at 0.2897 0.9978 0.7018; neighbours 3 Fe at 1.98–2.15 Å
F ×4 at 0.2964 0.0040 0.0977; neighbours 3 Fe at 1.97–2.11 Å
F ×4 at 0.4917 0.2945 0.6045; neighbours 3 Fe at 2.03–2.09 Å
Volume 154.1 Å³ per formula unit, formation energy -2502 kJ/mol

### Fe5O8F2
Space group Pm (No. 6), 30 atoms in the conventional cell
Cell: a = 4.551 Å, b = 14.564 Å, c = 4.552 Å, β = 92.14 °
Fe ×2 at 0.9901 0.8057 0.0162; neighbours 5 O at 1.81–1.93 Å, 1 F at 2.07 Å
Fe ×1 at 0.9608 0.0000 0.9932; neighbours 5 O at 1.80–1.89 Å, 1 F at 2.02 Å
Fe ×2 at 0.0106 0.3972 0.9907; neighbours 4 O at 1.90–1.95 Å, 2 F at 1.97–2.03 Å
Fe ×2 at 0.4945 0.8950 0.5209; neighbours 5 O at 1.89–2.05 Å, 1 F at 2.03 Å
Fe ×2 at 0.5272 0.3009 0.4740; neighbours 5 O at 1.83–1.93 Å, 1 F at 2.09 Å
Fe ×1 at 0.4776 0.5000 0.5244; neighbours 5 O at 1.89–1.97 Å, 1 F at 2.13 Å
O ×2 at 0.7933 0.9065 0.1974; neighbours 3 Fe at 1.83–2.05 Å
O ×2 at 0.8228 0.2939 0.1807; neighbours 3 Fe at 1.81–1.95 Å
O ×2 at 0.7046 0.7956 0.6934; neighbours 3 Fe at 1.89–1.93 Å
O ×1 at 0.6790 0.0000 0.7054; neighbours 3 Fe at 1.80–1.92 Å
O ×2 at 0.7028 0.3949 0.6853; neighbours 3 Fe at 1.84–1.97 Å
O ×2 at 0.3098 0.7970 0.3010; neighbours 3 Fe at 1.89–1.92 Å
O ×2 at 0.3162 0.3948 0.2991; neighbours 3 Fe at 1.83–1.97 Å
O ×2 at 0.1723 0.9034 0.8237; neighbours 3 Fe at 1.88–2.05 Å
O ×1 at 0.1897 0.5000 0.8124; neighbours 3 Fe at 1.89 Å
F ×1 at 0.8022 0.5000 0.1994; neighbours 3 Fe at 2.03–2.13 Å
F ×1 at 0.2813 0.0000 0.3129; neighbours 3 Fe at 2.02 Å
F ×2 at 0.2104 0.2957 0.7936; neighbours 3 Fe at 1.97–2.09 Å
Volume 150.8 Å³ per formula unit, formation energy -2261 kJ/mol

### FeOF
Space group Pm (No. 6), 36 atoms in the conventional cell
Cell: a = 9.280 Å, b = 3.033 Å, c = 13.841 Å, β = 90.22 °
Fe ×1 at 0.0114 0.5000 0.0060; neighbours 1 O at 1.81 Å, 5 F at 1.98–2.04 Å
Fe ×1 at 0.9893 0.5000 0.3438; neighbours 6 O at 1.95–2.03 Å
Fe ×1 at 0.0253 0.5000 0.6596; neighbours 3 O at 1.87–1.92 Å, 3 F at 2.00–2.14 Å
Fe ×1 at 0.2153 0.0000 0.1779; neighbours 3 O at 1.78–1.96 Å, 3 F at 2.06–2.26 Å
Fe ×1 at 0.2307 0.0000 0.4923; neighbours 3 O at 1.87–1.91 Å, 3 F at 2.05–2.10 Å
Fe ×1 at 0.2582 0.0000 0.8058; neighbours 3 O at 1.80–1.88 Å, 3 F at 2.19–2.33 Å
Fe ×1 at 0.5173 0.5000 0.3320; neighbours 3 O at 1.85–1.91 Å, 3 F at 2.08–2.13 Å
Fe ×1 at 0.4959 0.5000 0.0047; neighbours 6 F at 1.94–2.03 Å
Fe ×1 at 0.5164 0.5000 0.6615; neighbours 5 O at 1.93–2.02 Å, 1 F at 2.08 Å
Fe ×1 at 0.7547 0.0000 0.1889; neighbours 3 O at 1.85–1.86 Å, 3 F at 2.19–2.22 Å
Fe ×1 at 0.7377 0.0000 0.4933; neighbours 4 O at 1.90–1.92 Å, 2 F at 2.16 Å
Fe ×1 at 0.7428 0.0000 0.8216; neighbours 2 O at 1.84 Å, 4 F at 1.95–2.15 Å
O ×1 at 0.0876 0.0000 0.2733; neighbours 3 Fe at 1.78–2.02 Å
O ×1 at 0.1061 0.0000 0.6021; neighbours 3 Fe at 1.87–1.91 Å
O ×1 at 0.1470 0.5000 0.1002; neighbours 3 Fe at 1.81–1.96 Å
O ×1 at 0.1505 0.5000 0.7703; neighbours 3 Fe at 1.88–1.92 Å
O ×1 at 0.1519 0.5000 0.4336; neighbours 3 Fe at 1.87–1.95 Å
O ×1 at 0.4124 0.0000 0.7269; neighbours 3 Fe at 1.80–2.01 Å
O ×1 at 0.5869 0.0000 0.2625; neighbours 3 Fe at 1.86–1.91 Å
O ×1 at 0.6086 0.0000 0.6009; neighbours 3 Fe at 1.91–1.93 Å
O ×1 at 0.6463 0.5000 0.4342; neighbours 3 Fe at 1.85–1.92 Å
O ×1 at 0.6578 0.5000 0.7726; neighbours 3 Fe at 1.84–2.02 Å
O ×1 at 0.8487 0.5000 0.2314; neighbours 3 Fe at 1.85–2.03 Å
O ×1 at 0.8948 0.0000 0.4055; neighbours 3 Fe at 1.90–1.95 Å
F ×1 at 0.0976 0.0000 0.9345; neighbours 3 Fe at 1.98–2.33 Å
F ×1 at 0.3416 0.5000 0.2327; neighbours 3 Fe at 2.06–2.13 Å
F ×1 at 0.3542 0.5000 0.5579; neighbours 3 Fe at 2.08–2.10 Å
F ×1 at 0.3500 0.5000 0.9026; neighbours 3 Fe at 1.95–2.19 Å
F ×1 at 0.3990 0.0000 0.0708; neighbours 3 Fe at 1.99–2.26 Å
F ×1 at 0.3973 0.0000 0.3949; neighbours 3 Fe at 2.05–2.08 Å
F ×1 at 0.6019 0.0000 0.9378; neighbours 3 Fe at 2.03–2.08 Å
F ×1 at 0.6542 0.5000 0.0967; neighbours 3 Fe at 1.94–2.19 Å
F ×1 at 0.8542 0.5000 0.9027; neighbours 3 Fe at 2.04–2.15 Å
F ×1 at 0.8526 0.5000 0.5733; neighbours 3 Fe at 2.00–2.16 Å
F ×1 at 0.8954 0.0000 0.0599; neighbours 3 Fe at 2.01–2.22 Å
F ×1 at 0.9086 0.0000 0.7353; neighbours 3 Fe at 1.95–2.14 Å
Volume 32.5 Å³ per formula unit, formation energy -589 kJ/mol